# Crystal structure (calculated, ±0.03 eV per atom)

CsHoS2
Space group R-3m (No. 166), 12 atoms in the conventional cell
Cell: a = 4.054 Å, c = 23.830 Å
Cs ×3 at 0.0000 0.0000 0.0000
Ho ×3 at 0.6667 0.3333 0.8333
S ×6 at 0.3333 0.6667 0.8940
Volume 113.1 Å³ per formula unit, formation energy −8.62 eV per formula unit